Relaxed crystal structure (computed, ±0.05 eV/atom)

### C2H9N4O5P
Space group P-1 (No. 2), 42 atoms in the conventional cell
Cell: a = 6.613 Å, b = 8.224 Å, c = 8.372 Å, α = 63.93 °, β = 74.15 °, γ = 81.96 °
P ×2 at 0.0563 0.9693 0.2500
H ×2 at 0.0072 0.1662 0.9810
H ×2 at 0.8166 0.9905 0.4824
H ×2 at 0.6324 0.2974 0.2344
H ×2 at 0.4384 0.1741 0.2275
H ×2 at 0.1290 0.3292 0.1545
H ×2 at 0.0425 0.5022 0.2222
H ×2 at 0.2794 0.6613 0.2347
H ×2 at 0.7102 0.7562 0.3344
H ×2 at 0.4452 0.8022 0.3337
C ×2 at 0.3502 0.4204 0.2201
C ×2 at 0.5817 0.5836 0.2800
N ×2 at 0.4911 0.2911 0.2127
N ×2 at 0.1619 0.4194 0.1957
N ×2 at 0.3928 0.5599 0.2496
N ×2 at 0.5763 0.7236 0.3211
O ×2 at 0.0758 0.8220 0.1859
O ×2 at 0.0626 0.1611 0.0828
O ×2 at 0.8300 0.9559 0.3795
O ×2 at 0.2221 0.9704 0.3416
O ×2 at 0.7360 0.4831 0.2688
Volume 196.7 Å³ per formula unit, formation energy -0.898 eV/atom